Relaxed crystal structure (calculated, ±0.03 eV/atom)

### NbSe2
Space group P-6m2 (No. 187), 12 atoms in the conventional cell
Cell: a = 3.446 Å, c = 24.973 Å
Nb ×1 at 0.0000 0.0000 0.0000; neighbours 6 Se at 2.59 Å
Nb ×2 at 0.6667 0.3333 0.2514; neighbours 6 Se at 2.59 Å
Nb ×1 at 0.0000 0.0000 0.5000; neighbours 6 Se at 2.59 Å
Se ×2 at 0.6667 0.3333 0.0666; neighbours 3 Nb at 2.59 Å
Se ×2 at 0.3333 0.6667 0.4334; neighbours 3 Nb at 2.59 Å
Se ×2 at 0.3333 0.6667 0.8151; neighbours 3 Nb at 2.59 Å
Se ×2 at 0.0000 0.0000 0.3178; neighbours 3 Nb at 2.59 Å
Volume 64.2 Å³ per formula unit, formation energy -0.951 eV/atom